## Ca2S2O9 polymorphs (calculated, ±7 meV/atom)

a) C2, 174.1 Å³ per formula unit, energy above the lowest 1 meV/atom; a = 17.324 Å, b = 6.938 Å, c = 12.016 Å, β = 133.7 °
   Ca: 8 to 9 O at 2.36–2.82 Å
   S: 4 O at 1.47 Å
   O: 0 to 1 S at 1.47 Å, 1 to 2 Ca at 2.36–2.82 Å
b) P3_121, 173.6 Å³ per formula unit, energy above the lowest 0 meV/atom; a = 6.927 Å, c = 12.532 Å
   Ca: 8 O at 2.37–2.57 Å
   S: 4 O at 1.47 Å
   O: 0 to 1 S at 1.47 Å, 0 to 2 Ca at 2.37–2.57 Å
c) P3_221, 173.7 Å³ per formula unit, energy above the lowest 0 meV/atom; a = 6.929 Å, c = 12.531 Å
   Ca: 8 O at 2.37–2.57 Å
   S: 4 O at 1.47 Å
   O: 0 to 1 S at 1.47 Å, 0 to 2 Ca at 2.37–2.57 Å
d) P3_121, 175.1 Å³ per formula unit, energy above the lowest 4 meV/atom; a = 6.961 Å, c = 12.514 Å
   Ca: 8 to 9 O at 2.38–2.73 Å
   S: 4 O at 1.47 Å
   O: 1 to 2 Ca at 2.38–2.73 Å, 0 to 1 S at 1.47 Å

## Ca2Sb3O8 polymorphs

A) P1, 177.3 Å³ per formula unit, energy above the lowest 0 meV/atom; a = 5.349 Å, b = 6.251 Å, c = 6.424 Å, α = 67.4 °, β = 67.4 °, γ = 68.7 °
   Ca: 7 O at 2.28–2.72 Å
   Sb: 4 to 6 O at 1.91–2.29 Å
   O: 1 to 2 Sb at 1.91–2.29 Å, 1 to 2 Ca at 2.28–2.72 Å
B) P1, 191.2 Å³ per formula unit, energy above the lowest 4 meV/atom; a = 6.281 Å, b = 6.349 Å, c = 10.391 Å, α = 91.6 °, β = 90.1 °, γ = 112.6 °
   Ca: 6 to 7 O at 2.17–3.14 Å
   Sb: 3 to 6 O at 1.87–2.39 Å
   O: 1 to 3 Sb at 1.87–2.39 Å, 0 to 2 Ca at 2.17–3.14 Å

## Ca2ScNbO6 polymorphs (±1.5 kcal/mol)

a) Fm-3m, 126.9 Å³ per formula unit, relative energy 31.7 kcal/mol
   Ca: 12 O at 2.82 Å
   Sc: 6 O at 2.03 Å
   Nb: 6 O at 1.95 Å
   O: 1 Nb at 1.95 Å, 1 Sc at 2.03 Å, 4 Ca at 2.82 Å

b) P2_1/c, 120.7 Å³ per formula unit, relative energy 0.0 kcal/mol
   Ca: 8 O at 2.32–2.79 Å
   Sc: 6 O at 2.09 Å
   Nb: 6 O at 1.98 Å
   O: 1 Nb at 1.98 Å, 1 Sc at 2.09 Å, 2 Ca at 2.32–2.42 Å
   O: 1 Nb at 1.98 Å, 1 Sc at 2.09 Å, 3 Ca at 2.35–2.75 Å
   O: 1 Nb at 1.99 Å, 1 Sc at 2.10 Å, 3 Ca at 2.36–2.79 Å

## Ca2Si polymorphs (±1.9 kJ/mol)

A) Fm-3m, 91.2 Å³ per formula unit, relative energy 0.1 kJ/mol
   Ca: 4 Si at 3.09 Å, 6 Ca at 3.57 Å
   Si: 8 Ca at 3.09 Å
B) Pnma, 82.2 Å³ per formula unit, relative energy 0.0 kJ/mol
   Ca: 4 Si at 2.98–3.06 Å, 8 Ca at 3.54–3.71 Å
   Ca: 5 Si at 3.11–3.54 Å, 10 Ca at 3.54–4.04 Å
   Si: 9 Ca at 2.98–3.54 Å

## Ca2SiO5 polymorphs (±1.2 kcal/mol)

A) P2_1/c, 115.5 Å³ per formula unit, energy above the lowest 29.1 kcal/mol
   Ca: 6 to 7 O at 2.23–3.01 Å
   Si: 4 O at 1.59–1.69 Å
   O: 0 to 1 Si at 1.59–1.69 Å, 2 to 3 Ca at 2.23–3.01 Å, 0 to 1 O at 1.34 Å

B) P1, 106.9 Å³ per formula unit, energy above the lowest 30.1 kcal/mol
   Ca: 6 to 8 O at 2.17–3.12 Å
   Si: 3 to 5 O at 1.57–1.86 Å
   O: 0 to 3 Si at 1.57–1.86 Å, 1 to 4 Ca at 2.17–3.12 Å, 0 to 1 O at 1.34–1.51 Å

C) Pbca, 117.1 Å³ per formula unit, energy above the lowest 0.0 kcal/mol
   Ca: 7 to 8 O at 2.32–2.99 Å
   Si: 4 O at 1.60–1.70 Å
   O: 0 to 1 O at 1.51 Å, 3 Ca at 2.32–2.99 Å, 0 to 1 Si at 1.60–1.70 Å

## Ca2Sn polymorphs (±0.5 kcal/mol)

A) Fm-3m, 105.9 Å³ per formula unit, relative energy 1.2 kcal/mol
   Ca: 4 Sn at 3.25 Å, 6 Ca at 3.76 Å
   Sn: 8 Ca at 3.25 Å
B) Pnma, 94.8 Å³ per formula unit, relative energy 0.0 kcal/mol
   Ca: 4 Sn at 3.13–3.23 Å, 8 Ca at 3.73–3.83 Å
   Ca: 5 Sn at 3.33–3.65 Å, 10 Ca at 3.73–4.29 Å
   Sn: 9 Ca at 3.13–3.65 Å